Isostructural Mg14XZn, X = Cr, Mo and W, Amm2 (No. 38) (computed, machine-learned potential, ±0.05 eV/atom)

compound	a (Å)	b (Å)	c (Å)	volume per formula unit (Å³)	formation energy from the elements (eV/atom)
Mg14CrZn	10.097	6.270	10.838	343.1	0.064
Mg14MoZn	9.995	6.215	10.777	334.7	0.107
Mg14WZn	10.018	6.190	10.759	333.6	0.153

* * *

Isostructural Mg14GZn, G = Ti, V, Cr and Cu, P-6m2 (No. 187)

- Mg14TiZn: a 6.303 Å, c 10.016 Å, volume per formula unit 344.6 Å³, G–Mg distance 3.07 Å, formation energy from the elements 0.041 eV/atom
- Mg14VZn: a 6.271 Å, c 10.031 Å, volume per formula unit 341.6 Å³, G–Mg distance 3.06 Å, formation energy from the elements 0.078 eV/atom
- Mg14CrZn: a 6.273 Å, c 10.061 Å, volume per formula unit 342.9 Å³, G–Mg distance 3.08 Å, formation energy from the elements 0.064 eV/atom
- Mg14CuZn: a 6.229 Å, c 10.009 Å, volume per formula unit 336.4 Å³, G–Mg distance 3.02 Å, formation energy from the elements 0.023 eV/atom